Crystal structures (computed, from a machine-learned potential, ±0.05 eV/atom)

### MgLa8Hf4O20
Space group Pm (No. 6), 33 atoms in the conventional cell
Cell: a = 11.261 Å, b = 3.932 Å, c = 11.924 Å, β = 90.21 °
La ×1 at 0.1108 0.5000 0.7030
La ×1 at 0.1368 0.5000 0.0650
La ×1 at 0.3609 0.0000 0.5553
La ×1 at 0.3912 0.0000 0.2199
La ×1 at 0.5865 0.5000 0.7766
La ×1 at 0.6313 0.5000 0.4449
La ×1 at 0.8734 0.0000 0.9787
La ×1 at 0.8850 0.0000 0.2806
Hf ×1 at 0.1744 0.5000 0.3764
Hf ×1 at 0.3162 0.0000 0.8778
Hf ×1 at 0.6778 0.5000 0.1204
Hf ×1 at 0.8414 0.0000 0.6134
Mg ×1 at 0.8426 0.5000 0.7971
O ×1 at 0.0269 0.0000 0.1149
O ×1 at 0.0073 0.5000 0.3366
O ×1 at 0.2358 0.0000 0.7271
O ×1 at 0.2331 0.5000 0.5376
O ×1 at 0.2343 0.0000 0.3802
O ×1 at 0.2618 0.5000 0.8811
O ×1 at 0.2764 0.0000 0.0419
O ×1 at 0.2632 0.5000 0.2301
O ×1 at 0.4852 0.0000 0.8330
O ×1 at 0.4865 0.5000 0.6078
O ×1 at 0.5036 0.0000 0.4005
O ×1 at 0.5083 0.5000 0.1556
O ×1 at 0.7875 0.0000 0.7811
O ×1 at 0.7247 0.5000 0.9460
O ×1 at 0.7256 0.0000 0.1222
O ×1 at 0.7462 0.5000 0.6318
O ×1 at 0.7717 0.0000 0.4599
O ×1 at 0.7466 0.5000 0.2778
O ×1 at 0.0128 0.0000 0.6081
O ×1 at 0.9855 0.5000 0.8953
Volume 528.1 Å³ per formula unit, formation energy -3.570 eV/atom

### Mg14CeB
Space group Amm2 (No. 38), 32 atoms in the conventional cell
Cell: a = 10.185 Å, b = 6.008 Å, c = 11.906 Å
Ce ×2 at 0.5000 0.5000 0.6925
Mg ×2 at 0.0000 0.5000 0.6712
Mg ×2 at 0.0000 0.0000 0.6870
Mg ×4 at 0.5000 0.7654 0.4545
Mg ×4 at 0.0000 0.7465 0.4263
Mg ×8 at 0.2466 0.7498 0.5778
Mg ×4 at 0.2398 0.0000 0.3356
Mg ×4 at 0.3369 0.5000 0.2888
B ×2 at 0.5000 0.0000 0.6261
Volume 364.3 Å³ per formula unit, formation energy 0.118 eV/atom

### NaLaSe2O6
Space group R3 (No. 146), 30 atoms in the conventional cell
Cell: a = 5.634 Å, c = 16.976 Å
Na ×3 at 0.6667 0.3333 0.7853
La ×3 at 0.0000 0.0000 0.9515
Se ×3 at 0.3333 0.6667 0.8990
Se ×3 at 0.0000 0.0000 0.7310
O ×9 at 0.0842 0.7113 0.8570
O ×9 at 0.9908 0.2665 0.6869
Volume 155.6 Å³ per formula unit, formation energy -1.895 eV/atom